# Relaxed crystal structures (computed, machine-learned potential, ±1.5 kcal/mol per atom)

### TlH2PO4
Space group Pc (No. 7), 32 atoms in the conventional cell
Cell: a = 6.464 Å, b = 4.506 Å, c = 14.124 Å, β = 93.28 °
Tl ×2 at 0.7407 0.7549 0.3746
Tl ×2 at 0.2876 0.2743 0.1301
P ×2 at 0.2242 0.2389 0.3735
P ×2 at 0.7577 0.7255 0.1237
H ×2 at 0.2339 0.7819 0.3132
H ×2 at 0.7742 0.2783 0.1870
H ×2 at 0.9871 0.2324 0.5162
H ×2 at 0.4707 0.2206 0.4875
O ×2 at 0.0348 0.3536 0.4192
O ×2 at 0.9572 0.8557 0.0800
O ×2 at 0.1576 0.9766 0.3047
O ×2 at 0.8412 0.4788 0.1956
O ×2 at 0.3736 0.0818 0.4501
O ×2 at 0.6190 0.5827 0.0472
O ×2 at 0.3387 0.4708 0.3198
O ×2 at 0.6619 0.9699 0.1793
Volume 102.7 Å³ per formula unit, formation energy -317 kcal/mol

---

### TlH2PO4
Space group Pc (No. 7), 32 atoms in the conventional cell
Cell: a = 6.468 Å, b = 4.549 Å, c = 14.236 Å, β = 90.10 °
Tl ×2 at 0.7794 0.7950 0.8726
Tl ×2 at 0.2806 0.2064 0.6274
P ×2 at 0.7361 0.7315 0.6298
P ×2 at 0.2338 0.2654 0.8700
H ×2 at 0.4737 0.7428 0.4828
H ×2 at 0.9738 0.2577 0.0173
H ×2 at 0.7707 0.7095 0.1907
H ×2 at 0.2714 0.2931 0.3095
O ×2 at 0.5771 0.5885 0.5674
O ×2 at 0.0723 0.4078 0.9309
O ×2 at 0.4137 0.1320 0.9311
O ×2 at 0.9183 0.8645 0.5703
O ×2 at 0.6609 0.9783 0.6915
O ×2 at 0.1607 0.0186 0.8076
O ×2 at 0.3390 0.5087 0.8067
O ×2 at 0.8390 0.4886 0.6942
Volume 104.7 Å³ per formula unit, formation energy -317 kcal/mol

---

### TlHP2O7
Space group P2_1/c (No. 14), 44 atoms in the conventional cell
Cell: a = 7.201 Å, b = 8.974 Å, c = 9.774 Å, β = 119.23 °
Tl ×4 at 0.9754 0.2051 0.5024
P ×4 at 0.0586 0.5083 0.7326
P ×4 at 0.4416 0.3575 0.7644
H ×4 at 0.5560 0.5474 0.6946
O ×4 at 0.9277 0.4127 0.5930
O ×4 at 0.0486 0.6731 0.6979
O ×4 at 0.0007 0.4929 0.8647
O ×4 at 0.3015 0.4562 0.8142
O ×4 at 0.3177 0.2206 0.6766
O ×4 at 0.4842 0.4530 0.6502
O ×4 at 0.6372 0.3222 0.9149
Volume 137.8 Å³ per formula unit, formation energy -490 kcal/mol

---

### UH7P3O8
Space group P2_12_12_1 (No. 19), 76 atoms in the conventional cell
Cell: a = 7.058 Å, b = 7.139 Å, c = 17.424 Å
U ×4 at 0.3067 0.0245 0.1229
P ×4 at 0.8558 0.3042 0.1292
P ×4 at 0.9424 0.8855 0.9729
P ×4 at 0.7199 0.8539 0.2251
H ×4 at 0.7157 0.3029 0.1850
H ×4 at 0.7821 0.2242 0.0629
H ×4 at 0.9079 0.5648 0.0601
H ×4 at 0.9958 0.9279 0.8978
H ×4 at 0.7593 0.9562 0.9816
H ×4 at 0.7406 0.9935 0.2808
H ×4 at 0.9014 0.8124 0.1996
O ×4 at 0.2218 0.8226 0.1720
O ×4 at 0.3978 0.2201 0.0707
O ×4 at 0.0293 0.2046 0.1571
O ×4 at 0.8833 0.5171 0.1130
O ×4 at 0.0719 0.9796 0.0292
O ×4 at 0.9320 0.6721 0.9786
O ×4 at 0.6125 0.9374 0.1577
O ×4 at 0.6313 0.6818 0.2616
Volume 219.5 Å³ per formula unit, formation energy -699 kcal/mol

* * *

# Relaxed crystal structures (±0.05 eV/atom)

### VH6P2O6
Space group C2/c (No. 15), 60 atoms in the conventional cell
Cell: a = 12.085 Å, b = 7.971 Å, c = 7.458 Å, β = 122.39 °
V ×4 at 0.0000 0.7592 0.7500; neighbours 6 O at 1.60–2.22 Å
P ×8 at 0.2325 0.6664 0.2146; neighbours 2 H at 1.39 Å, 2 O at 1.52 Å
H ×8 at 0.0307 0.1076 0.8746; neighbours 1 O at 0.97 Å
H ×8 at 0.1862 0.6452 0.3489; neighbours 1 P at 1.40 Å
H ×8 at 0.2136 0.5126 0.1140; neighbours 1 P at 1.39 Å
O ×8 at 0.1503 0.7987 0.0494; neighbours 1 P at 1.52 Å, 1 V at 2.01 Å
O ×8 at 0.1225 0.7927 0.6443; neighbours 1 P at 1.52 Å, 1 V at 2.03 Å
O ×4 at 0.0000 0.0377 0.7500; neighbours 2 H at 0.97 Å, 1 V at 2.22 Å
O ×4 at 0.0000 0.5588 0.7500; neighbours 1 V at 1.60 Å
Volume 151.7 Å³ per formula unit, formation energy -1.424 eV/atom

---

### V2H3P4O16
Space group P1 (No. 1), 25 atoms in the conventional cell
Cell: a = 4.827 Å, b = 6.979 Å, c = 7.937 Å, α = 89.55 °, β = 88.81 °, γ = 76.78 °
V ×1 at 0.9818 0.5099 0.0022; neighbours 6 O at 1.78–1.92 Å
V ×1 at 0.4892 0.9997 0.4987; neighbours 6 O at 1.79–1.96 Å
P ×1 at 0.0976 0.7343 0.3430; neighbours 4 O at 1.50–1.55 Å
P ×1 at 0.3833 0.7686 0.8482; neighbours 4 O at 1.47–1.59 Å
P ×1 at 0.5741 0.2367 0.1496; neighbours 4 O at 1.52–1.55 Å
P ×1 at 0.8950 0.2558 0.6624; neighbours 4 O at 1.50–1.57 Å
H ×1 at 0.4272 0.5135 0.4760; neighbours 1 O at 0.98 Å
H ×1 at 0.8209 0.5566 0.5584; neighbours 1 O at 0.98 Å
H ×1 at 0.9231 0.0274 0.0089; neighbours 1 O at 1.01 Å
O ×1 at 0.1772 0.1785 0.5636; neighbours 1 P at 1.55 Å, 1 V at 1.79 Å
O ×1 at 0.0154 0.6869 0.1633; neighbours 1 P at 1.55 Å, 1 V at 1.82 Å
O ×1 at 0.2564 0.5814 0.8660; neighbours 1 P at 1.57 Å, 1 V at 1.85 Å
O ×1 at 0.2453 0.5330 0.4178; neighbours 1 H at 0.98 Å, 1 P at 1.54 Å
O ×1 at 0.2625 0.3106 0.1037; neighbours 1 P at 1.53 Å, 1 V at 1.89 Å
O ×1 at 0.6003 0.1638 0.3315; neighbours 1 P at 1.52 Å, 1 V at 1.89 Å
O ×1 at 0.2336 0.9336 0.9531; neighbours 1 P at 1.47 Å
O ×1 at 0.2782 0.8837 0.3351; neighbours 1 P at 1.50 Å, 1 V at 1.96 Å
O ×1 at 0.7141 0.1077 0.6609; neighbours 1 P at 1.50 Å, 1 V at 1.96 Å
O ×1 at 0.7116 0.0713 0.0294; neighbours 1 H at 1.01 Å, 1 P at 1.52 Å
O ×1 at 0.4035 0.8101 0.6603; neighbours 1 P at 1.52 Å, 1 V at 1.94 Å
O ×1 at 0.7031 0.6849 0.9052; neighbours 1 P at 1.59 Å, 1 V at 1.78 Å
O ×1 at 0.7337 0.4437 0.5650; neighbours 1 H at 0.98 Å, 1 P at 1.57 Å
O ×1 at 0.7197 0.4119 0.1347; neighbours 1 P at 1.55 Å, 1 V at 1.87 Å
O ×1 at 0.9597 0.3170 0.8357; neighbours 1 P at 1.50 Å, 1 V at 1.92 Å
O ×1 at 0.8224 0.7974 0.4470; neighbours 1 P at 1.53 Å, 1 V at 1.92 Å
Volume 260.2 Å³ per formula unit, formation energy -2.140 eV/atom

---

### VH4P2O9
Space group P4/ncc (No. 130), 64 atoms in the conventional cell, origin choice 2
Cell: a = 8.947 Å, c = 7.840 Å
V ×4 at 0.2500 0.2500 0.1976; neighbours 6 O at 1.60–2.32 Å
P ×8 at 0.0399 0.9601 0.2500; neighbours 4 O at 1.50–1.58 Å
H ×16 at 0.5784 0.2127 0.4425; neighbours 1 O at 0.97 Å
O ×16 at 0.0732 0.1240 0.2429; neighbours 1 P at 1.50 Å, 1 V at 1.97 Å
O ×16 at 0.1142 0.8866 0.0881; neighbours 1 H at 0.97 Å, 1 P at 1.58 Å
O ×4 at 0.2500 0.2500 0.9930; neighbours 2 V at 1.60–2.32 Å
Volume 156.9 Å³ per formula unit, formation energy -2.007 eV/atom